Relaxed crystal structures (calculated, ±0.7 kcal/mol per atom)

SrNd10Se12Cl8O36
Space group Cc (No. 9), 268 atoms in the conventional cell
Cell: a = 17.546 Å, b = 15.675 Å, c = 15.752 Å, β = 90.19 °
Sr: neighbours 4 O at 2.46–2.55 Å, 4 Cl at 3.04–3.23 Å
Nd: neighbours 4 to 10 O at 2.35–2.74 Å, 0 to 4 Cl at 2.84–3.04 Å
Se: neighbours 3 O at 1.67–1.73 Å
Cl: neighbours 1 to 2 Nd at 2.84–3.04 Å, 0 to 1 Sr at 3.04–3.23 Å
O: neighbours 1 Se at 1.67–1.73 Å, 1 to 3 Nd at 2.35–2.74 Å, 0 to 1 Sr at 2.46–2.55 Å
Volume 1083.1 Å³ per formula unit, formation energy -3491 kcal/mol

---

LiCo4O8
Space group R-3m (No. 166), 78 atoms in the conventional cell
Cell: a = 5.621 Å, c = 26.850 Å
Li ×6 at 0.3333 0.6667 0.4171; neighbours 6 O at 2.06 Å
Co ×3 at 0.0000 0.0000 0.5000; neighbours 6 O at 1.89 Å
Co ×3 at 0.3333 0.6667 0.6667; neighbours 6 O at 1.89 Å
Co ×18 at 0.8333 0.6666 0.4166; neighbours 6 O at 1.87 Å
O ×6 at 0.6667 0.3333 0.4514; neighbours 3 Co at 1.87 Å
O ×6 at 0.0000 0.0000 0.6181; neighbours 3 Co at 1.87 Å
O ×18 at 0.1508 0.8492 0.4558; neighbours 3 Co at 1.87 Å, 1 Li at 2.06 Å
O ×18 at 0.4841 0.5159 0.6225; neighbours 3 Co at 1.87–1.89 Å, 1 Li at 2.07 Å
Volume 122.4 Å³ per formula unit, formation energy -350 kcal/mol